# Polymorphs of Ba2FeVO6 (computed, ±7 meV/atom)

A) Cc, 131.7 Å³ per formula unit, relative energy 8 meV/atom
   Ba: 12 O at 2.68–3.48 Å
   V: 6 O at 1.71–2.62 Å
   Fe: 6 O at 1.90–2.21 Å, 1 Fe at 2.53 Å
   O: 0 to 2 V at 1.71–2.62 Å, 4 Ba at 2.68–3.48 Å, 0 to 2 Fe at 1.90–2.21 Å
B) Cm, 126.2 Å³ per formula unit, relative energy 0 meV/atom
   Ba: 12 O at 2.73–2.95 Å
   V: 6 O at 1.77–2.09 Å
   Fe: 6 O at 1.88–2.30 Å
   O: 1 V at 1.77–2.09 Å, 1 Fe at 1.88–2.30 Å, 4 Ba at 2.73–2.95 Å
C) Cm, 155.8 Å³ per formula unit, relative energy 82 meV/atom
   Ba: 10 O at 2.70–3.52 Å
   V: 4 O at 1.68–1.75 Å
   Fe: 4 O at 1.81–2.00 Å
   O: 0 to 1 Fe at 1.81–2.00 Å, 2 to 4 Ba at 2.70–3.52 Å, 0 to 1 V at 1.68–1.75 Å


# Polymorphs of Ba2GdMoO6 (±1.5 kcal/mol)

A) I4/m, 148.6 Å³ per formula unit, energy above the lowest 0.0 kcal/mol
   Ba: 12 O at 2.83–3.14 Å
   Gd: 6 O at 2.25 Å
   Mo: 6 O at 1.96–1.98 Å
   O: 1 Mo at 1.98 Å, 1 Gd at 2.25 Å, 4 Ba at 2.97 Å
   O: 1 Mo at 1.96 Å, 1 Gd at 2.25 Å, 4 Ba at 2.83–3.14 Å
B) P-1, 148.6 Å³ per formula unit, energy above the lowest 0.0 kcal/mol
   Ba: 12 O at 2.81–3.16 Å
   Gd: 6 O at 2.25 Å
   Mo: 6 O at 1.96 Å
   O: 1 Mo at 1.97 Å, 1 Gd at 2.25 Å, 4 Ba at 2.93–3.01 Å
   O: 1 Mo at 1.96 Å, 1 Gd at 2.25 Å, 4 Ba at 2.83–3.14 Å
   O: 1 Mo at 1.96 Å, 1 Gd at 2.25 Å, 4 Ba at 2.81–3.16 Å